Crystal structures (calculated, machine-learned potential, ±5 kJ/mol per atom)

HfTeSe
Space group P3m1 (No. 156), 3 atoms in the conventional cell
Cell: a = 3.841 Å, c = 6.420 Å
Hf ×1 at 0.3333 0.6667 0.9819; neighbours 3 Se at 2.67 Å, 3 Te at 2.87 Å
Te ×1 at 0.0000 0.0000 0.2665; neighbours 3 Hf at 2.87 Å
Se ×1 at 0.6667 0.3333 0.7515; neighbours 3 Hf at 2.67 Å
Volume 82.0 Å³ per formula unit, formation energy -363 kJ/mol
Same arrangement of atoms: TiTeS

Li2FeH12S2O14
Space group P2_1/c (No. 14), 62 atoms in the conventional cell
Cell: a = 5.299 Å, b = 12.797 Å, c = 8.423 Å, β = 100.08 °
Li ×4 at 0.1926 0.3956 0.8539; neighbours 4 O at 1.95–2.11 Å
Fe ×2 at 0.5000 0.0000 0.0000; neighbours 6 O at 2.06–2.28 Å
H ×4 at 0.8576 0.0880 0.8787; neighbours 1 O at 0.97 Å
H ×4 at 0.1522 0.8415 0.9680; neighbours 1 O at 0.98 Å
H ×4 at 0.5706 0.3641 0.7414; neighbours 1 O at 0.98 Å
H ×4 at 0.6092 0.6092 0.7822; neighbours 1 O at 0.97 Å
H ×4 at 0.3804 0.3052 0.6112; neighbours 1 O at 0.97 Å
H ×4 at 0.1413 0.0601 0.7522; neighbours 1 O at 0.98 Å
S ×4 at 0.2461 0.6395 0.9467; neighbours 4 O at 1.46–1.49 Å
O ×4 at 0.8247 0.0872 0.9882; neighbours 2 H at 0.97–0.98 Å, 1 Fe at 2.07 Å
O ×4 at 0.8334 0.3809 0.8973; neighbours 1 S at 1.47 Å, 1 Li at 2.01 Å
O ×4 at 0.5947 0.8714 0.8319; neighbours 2 H at 0.97 Å, 1 Li at 2.11 Å, 1 Fe at 2.28 Å
O ×4 at 0.1136 0.7306 0.8680; neighbours 1 S at 1.46 Å
O ×4 at 0.5282 0.6557 0.9721; neighbours 1 S at 1.49 Å, 1 Li at 2.00 Å
O ×4 at 0.3111 0.0825 0.8053; neighbours 2 H at 0.97 Å, 1 Fe at 2.06 Å
O ×4 at 0.8168 0.0480 0.6617; neighbours 1 S at 1.49 Å, 1 Li at 1.95 Å
Volume 281.2 Å³ per formula unit, formation energy -4301 kJ/mol

Ba2CoNbO6
Space group Fm-3m (No. 225), 40 atoms in the conventional cell
Cell: a = 8.049 Å
Ba ×8 at 0.2500 0.2500 0.7500; neighbours 12 O at 2.85 Å
Nb ×4 at 0.5000 0.0000 0.5000; neighbours 6 O at 1.99 Å
Co ×4 at 0.0000 0.0000 0.5000; neighbours 6 O at 2.03 Å
O ×24 at 0.0000 0.0000 0.7528; neighbours 1 Nb at 1.99 Å, 1 Co at 2.03 Å, 4 Ba at 2.85 Å
Volume 130.4 Å³ per formula unit, formation energy -2634 kJ/mol
Same arrangement of atoms: Ba2ZnReO6, Cs2CuBiBr6, Cs2LiBiBr6, Eu2CrSnO6

NiRe2H8O12
Space group P-1 (No. 2), 23 atoms in the conventional cell
Cell: a = 6.477 Å, b = 6.807 Å, c = 6.995 Å, α = 69.95 °, β = 65.73 °, γ = 71.67 °
Re ×2 at 0.3243 0.0774 0.2901; neighbours 4 O at 1.72–1.74 Å
Ni ×1 at 0.0000 0.5000 0.0000; neighbours 6 O at 2.03–2.06 Å
H ×2 at 0.3204 0.6238 0.6448; neighbours 1 O at 0.97 Å
H ×2 at 0.4410 0.3955 0.7410; neighbours 1 O at 0.97 Å
H ×2 at 0.0377 0.2988 0.7193; neighbours 1 O at 0.97 Å
H ×2 at 0.8074 0.2767 0.9154; neighbours 1 O at 0.97 Å
O ×2 at 0.5855 0.1212 0.0943; neighbours 1 Re at 1.72 Å
O ×2 at 0.8953 0.7965 0.8194; neighbours 1 Re at 1.74 Å, 1 Ni at 2.06 Å
O ×2 at 0.0836 0.6294 0.1737; neighbours 2 H at 0.97 Å, 1 Ni at 2.03 Å
O ×2 at 0.2741 0.1772 0.5040; neighbours 1 Re at 1.72 Å
O ×2 at 0.3246 0.8057 0.3828; neighbours 1 Re at 1.74 Å
O ×2 at 0.6783 0.4820 0.2203; neighbours 2 H at 0.97 Å, 1 Ni at 2.03 Å
Volume 258.6 Å³ per formula unit, formation energy -2951 kJ/mol